## Relaxed crystal structure (calculated, ±1.2 kcal/mol per atom)

TbCu5
Space group F-43m (No. 216), 24 atoms in the conventional cell
Cell: a = 7.013 Å
Tb ×4 at 0.0000 0.5000 0.5000; neighbours 16 Cu at 2.91–3.04 Å
Cu ×4 at 0.2500 0.2500 0.7500; neighbours 12 Cu at 2.90 Å, 4 Tb at 3.04 Å
Cu ×16 at 0.1237 0.6237 0.8763; neighbours 9 Cu at 2.45–2.90 Å, 3 Tb at 2.91 Å
Volume 86.2 Å³ per formula unit, formation energy −23 kcal/mol
Same arrangement of atoms: UPt5, DyCu5


## Relaxed crystal structures

### K2HgO2
Space group I4/mmm (No. 139), 10 atoms in the conventional cell
Cell: a = 3.875 Å, c = 13.916 Å
K ×4; neighbours 5 O at 2.63–2.77 Å
Hg ×2; neighbours 2 O at 1.96 Å
O ×4; neighbours 1 Hg at 1.96 Å, 5 K at 2.63–2.77 Å
Volume 104.5 Å³ per formula unit, formation energy -143 kcal/mol

### Mg6HfBi
Space group Amm2 (No. 38), 16 atoms in the conventional cell
Cell: a = 5.108 Å, b = 6.481 Å, c = 10.928 Å
Hf ×2; neighbours 10 Mg at 3.10–3.26 Å, 2 Bi at 3.12 Å
Mg ×4; neighbours 8 Mg at 3.11–3.24 Å, 2 Hf at 3.16 Å, 2 Bi at 3.16–3.19 Å
Mg ×2; neighbours 10 Mg at 3.13–3.19 Å, 2 Bi at 3.24 Å
Mg ×4; neighbours 8 Mg at 3.07–3.41 Å, 2 Hf at 3.10–3.26 Å, 2 Bi at 3.22 Å
Mg ×2; neighbours 10 Mg at 3.15–3.20 Å, 2 Hf at 3.24 Å
Bi ×2; neighbours 2 Hf at 3.12 Å, 10 Mg at 3.16–3.24 Å
Volume 180.9 Å³ per formula unit, formation energy 4 kcal/mol

### Ag2CO3
Space group P2_1/m (No. 11), 12 atoms in the conventional cell
Cell: a = 3.185 Å, b = 9.557 Å, c = 4.811 Å, β = 91.59 °
Ag ×4; neighbours 4 O at 2.20–2.69 Å
C ×2; neighbours 3 O at 1.28–1.30 Å
O ×4; neighbours 1 C at 1.28 Å, 3 Ag at 2.21–2.69 Å
O ×2; neighbours 1 C at 1.30 Å, 2 Ag at 2.20 Å
Volume 73.2 Å³ per formula unit, formation energy -122 kcal/mol

### CaTeO3
Space group P-1 (No. 2), 90 atoms in the conventional cell
Cell: a = 10.369 Å, b = 11.190 Å, c = 13.640 Å, α = 76.90 °, β = 86.41 °, γ = 71.33 °
Ca ×2; neighbours 6 O at 2.29–2.45 Å
Ca ×2; neighbours 6 O at 2.30–2.49 Å
Ca ×2; neighbours 7 O at 2.36–2.89 Å
Ca ×2; neighbours 7 O at 2.31–2.61 Å
Ca ×2; neighbours 6 O at 2.27–2.40 Å
Ca ×2; neighbours 7 O at 2.30–2.55 Å
Ca ×2; neighbours 7 O at 2.35–2.50 Å
Ca ×2; neighbours 7 O at 2.31–2.65 Å
Ca ×2; neighbours 8 O at 2.35–2.88 Å
Te ×2; neighbours 3 O at 1.85–1.87 Å
Te ×2; neighbours 3 O at 1.86–1.89 Å
Te ×2; neighbours 3 O at 1.86–1.88 Å
Te ×2; neighbours 4 O at 1.86–2.43 Å
Te ×2; neighbours 3 O at 1.85 Å
Te ×2; neighbours 3 O at 1.84–1.86 Å
Te ×2; neighbours 3 O at 1.85–1.89 Å
Te ×2; neighbours 3 O at 1.86–1.89 Å
Te ×2; neighbours 3 O at 1.86–1.88 Å
O ×2; neighbours 1 Te at 1.87 Å, 2 Ca at 2.38–2.42 Å
O ×2; neighbours 1 Te at 1.88 Å, 3 Ca at 2.38–2.65 Å
O ×2; neighbours 1 Te at 1.86 Å, 3 Ca at 2.30–2.88 Å
O ×2; neighbours 1 Te at 1.85 Å, 3 Ca at 2.32–2.89 Å
O ×2; neighbours 1 Te at 1.86 Å, 3 Ca at 2.29–2.43 Å
O ×2; neighbours 1 Te at 1.88 Å, 3 Ca at 2.30–2.60 Å
O ×2; neighbours 1 Te at 1.85 Å, 2 Ca at 2.30–2.40 Å
O ×2; neighbours 1 Te at 1.89 Å, 3 Ca at 2.30–2.50 Å
O ×2; neighbours 1 Te at 1.88 Å, 3 Ca at 2.36–2.41 Å
O ×2; neighbours 1 Te at 1.86 Å, 2 Ca at 2.34–2.37 Å
O ×2; neighbours 2 Te at 1.85–2.43 Å
O ×2; neighbours 1 Te at 1.86 Å, 2 Ca at 2.31–2.51 Å
O ×2; neighbours 1 Te at 1.91 Å, 2 Ca at 2.27–2.35 Å
O ×2; neighbours 1 Te at 1.86 Å, 2 Ca at 2.31–2.36 Å
O ×2; neighbours 1 Te at 1.85 Å, 2 Ca at 2.31–2.52 Å
O ×2; neighbours 1 Te at 1.87 Å, 2 Ca at 2.44–2.61 Å
O ×2; neighbours 1 Te at 1.85 Å, 1 Ca at 2.31 Å
O ×2; neighbours 1 Te at 1.84 Å, 1 Ca at 2.35 Å
O ×2; neighbours 1 Te at 1.88 Å, 3 Ca at 2.39–2.58 Å
O ×2; neighbours 1 Te at 1.89 Å, 3 Ca at 2.42–2.46 Å
O ×2; neighbours 1 Te at 1.89 Å, 3 Ca at 2.43–2.47 Å
O ×2; neighbours 1 Te at 1.87 Å, 3 Ca at 2.41–2.55 Å
O ×2; neighbours 1 Te at 1.86 Å, 2 Ca at 2.33–2.45 Å
O ×2; neighbours 1 Te at 1.88 Å, 2 Ca at 2.31–2.45 Å
O ×2; neighbours 1 Te at 1.86 Å, 2 Ca at 2.31–2.43 Å
O ×2; neighbours 1 Te at 1.88 Å, 2 Ca at 2.34–2.37 Å
O ×2; neighbours 1 Te at 1.85 Å, 2 Ca at 2.31–2.40 Å
Volume 81.1 Å³ per formula unit, formation energy -254 kcal/mol

### Ca2SnSbO6
Space group P-1 (No. 2), 20 atoms in the conventional cell
Cell: a = 5.539 Å, b = 5.743 Å, c = 7.991 Å, α = 89.58 °, β = 89.86 °, γ = 89.98 °
Ca ×2; neighbours 8 O at 2.29–2.95 Å
Ca ×2; neighbours 8 O at 2.28–2.94 Å
Sn ×1; neighbours 6 O at 2.01–2.17 Å
Sn ×1; neighbours 6 O at 2.02–2.13 Å
Sb ×1; neighbours 6 O at 2.18–2.27 Å
Sb ×1; neighbours 6 O at 1.94–2.04 Å
O ×2; neighbours 1 Sn at 2.01 Å, 1 Sb at 2.19 Å, 3 Ca at 2.29–2.72 Å
O ×2; neighbours 1 Sb at 2.04 Å, 1 Sn at 2.13 Å, 3 Ca at 2.42–2.94 Å
O ×2; neighbours 1 Sb at 2.04 Å, 1 Sn at 2.12 Å, 3 Ca at 2.44–2.95 Å
O ×2; neighbours 1 Sn at 2.01 Å, 1 Sb at 2.18 Å, 3 Ca at 2.28–2.75 Å
O ×2; neighbours 2 Sb at 1.94–2.27 Å, 2 Ca at 2.33–2.42 Å
O ×2; neighbours 2 Sn at 2.02–2.17 Å, 2 Ca at 2.33–2.40 Å
Volume 127.1 Å³ per formula unit, formation energy -558 kcal/mol

### Rb4LiSe4O14
Space group P1 (No. 1), 23 atoms in the conventional cell
Cell: a = 7.315 Å, b = 7.510 Å, c = 7.686 Å, α = 85.41 °, β = 71.90 °, γ = 82.82 °
Rb ×1; neighbours 9 O at 2.80–3.34 Å
Rb ×1; neighbours 9 O at 2.85–3.33 Å
Rb ×1; neighbours 9 O at 2.80–3.60 Å
Rb ×1; neighbours 9 O at 2.75–3.18 Å
Li ×1; neighbours 4 O at 1.83–2.18 Å
Se ×1; neighbours 4 O at 1.60–1.78 Å
Se ×1; neighbours 4 O at 1.60–1.80 Å
Se ×1; neighbours 4 O at 1.63–1.65 Å
Se ×1; neighbours 3 O at 1.64 Å
O ×1; neighbours 1 Se at 1.63 Å, 1 Li at 2.18 Å, 3 Rb at 2.96–3.20 Å
O ×1; neighbours 1 Se at 1.61 Å, 3 Rb at 2.94–3.10 Å
O ×1; neighbours 1 Se at 1.64 Å, 3 Rb at 2.85–3.09 Å
O ×1; neighbours 1 Se at 1.64 Å, 3 Rb at 2.80–2.95 Å
O ×1; neighbours 1 Se at 1.61 Å, 3 Rb at 2.75–3.34 Å
O ×1; neighbours 1 Se at 1.62 Å, 1 Li at 2.00 Å, 2 Rb at 3.02–3.08 Å
O ×1; neighbours 1 Se at 1.64 Å, 3 Rb at 2.90–2.98 Å
O ×1; neighbours 1 Se at 1.65 Å, 1 Li at 1.90 Å, 2 Rb at 2.85–3.21 Å
O ×1; neighbours 1 Se at 1.60 Å, 3 Rb at 2.80–3.33 Å
O ×1; neighbours 1 Se at 1.60 Å, 3 Rb at 3.09–3.60 Å
O ×1; neighbours 1 Se at 1.65 Å, 1 Li at 1.83 Å, 2 Rb at 2.92–3.00 Å
O ×1; neighbours 1 Se at 1.65 Å, 3 Rb at 2.85–3.12 Å
O ×1; neighbours 2 Se at 1.78–1.80 Å, 1 Rb at 3.31 Å
O ×1; neighbours 1 Se at 1.63 Å, 2 Rb at 2.77–2.98 Å
Volume 397.8 Å³ per formula unit, formation energy -721 kcal/mol